Lowest-energy products of mixtures of solids, 0 K (calculated, from a machine-learned potential)

Sb2S3 + 6 Li = 2 Sb + 3 Li2S   -285 ± 9 kcal/mol
GaBr3 + SrBr2: no products of lower energy found
ZrSe2 + 2 Eu = Zr + 2 EuSe   -113 ± 4 kcal/mol
Rb2S + 2 K = 2 Rb + K2S   -3 ± 4 kcal/mol
3 Ga2S3 + 6 P2S3 = 2 P + P4S3 + 6 GaPS4   -29 ± 30 kcal/mol
DyCl3 + 3 Rb = Dy + 3 RbCl   -71 ± 3 kcal/mol

3 Al2O3 + 6 Sm → 2 SmAl2 + Sm2O3 + 2 SmAlO3   -680 ± 40 kJ/mol
TmI3 + AlI3: no products of lower energy found
FeBr2 + Sr → Fe + SrBr2   -476 ± 8 kJ/mol
2 Cs2Se + 4 Na → Cs + CsNa2 + 2 CsNaSe   -25 ± 40 kJ/mol
TlI + PrI3: no products of lower energy found
2 PtI2 + Th → 2 Pt + ThI4   -603 ± 13 kJ/mol
TiCl4 + NaCl: no products of lower energy found
BaCl2 + Os: no products of lower energy found

Np2Se5 + Li2Se: no products of lower energy found
HfI4 + GeI2: no products of lower energy found